Crystal structure (calculated, from a machine-learned potential, ±1.2 kcal/mol per atom)

### RhSb2
Space group P2_1/c (No. 14), 12 atoms in the conventional cell
Cell: a = 6.601 Å, b = 6.541 Å, c = 6.666 Å, β = 116.69 °
Sb ×4 at 0.6560 0.3614 0.8243; neighbours 3 Rh at 2.59 Å, 1 Sb at 2.84 Å
Sb ×4 at 0.8488 0.6365 0.6288; neighbours 3 Rh at 2.64–2.66 Å, 1 Sb at 2.84 Å
Rh ×4 at 0.7287 0.9992 0.7138; neighbours 6 Sb at 2.59–2.66 Å, 1 Rh at 3.08 Å
Volume 64.3 Å³ per formula unit, formation energy -38 kcal/mol

---

Crystal structures (±5 kJ/mol per atom)

CoSm4Fe3As4O4
Space group P-42m (No. 111), 16 atoms in the conventional cell
Cell: a = 5.543 Å, c = 8.267 Å
Sm ×4 at 0.7498 0.7498 0.3594
Fe ×1 at 0.0000 0.0000 0.0000
Fe ×2 at 0.5000 0.0000 0.0000
Co ×1 at 0.5000 0.5000 0.0000
As ×4 at 0.7504 0.7504 0.8445
O ×1 at 0.5000 0.5000 0.5000
O ×1 at 0.0000 0.0000 0.5000
O ×2 at 0.5000 0.0000 0.5000
Volume 254.0 Å³ per formula unit, formation energy -3048 kJ/mol

---

V4O3F9
Space group P1 (No. 1), 16 atoms in the conventional cell
Cell: a = 5.067 Å, b = 5.268 Å, c = 8.834 Å, α = 105.83 °, β = 90.24 °, γ = 118.48 °
V ×1 at 0.2505 0.7739 0.6174
V ×1 at 0.4958 0.2421 0.3740
V ×1 at 0.7874 0.7654 0.1248
V ×1 at 0.0254 0.2400 0.8708
O ×1 at 0.2769 0.9835 0.5055
O ×1 at 0.1684 0.0199 0.8021
O ×1 at 0.1465 0.9824 0.1988
F ×1 at 0.6653 0.9870 0.2998
F ×1 at 0.6780 0.0033 0.7002
F ×1 at 0.2291 0.5205 0.7539
F ×1 at 0.8227 0.4949 0.5555
F ×1 at 0.8182 0.4917 0.9436
F ×1 at 0.7189 0.4878 0.2465
F ×1 at 0.7703 0.0073 0.0005
F ×1 at 0.3310 0.5139 0.0537
F ×1 at 0.3156 0.4866 0.4528
Volume 196.9 Å³ per formula unit, formation energy -4528 kJ/mol

---

ScCo6Ga6
Space group Fmmm (No. 69), 52 atoms in the conventional cell
Cell: a = 4.836 Å, b = 11.999 Å, c = 12.249 Å
Sc ×4 at 0.5000 0.0000 0.5000
Ga ×8 at 0.7500 0.5000 0.2500
Ga ×16 at 0.5000 0.1339 0.1188
Co ×16 at 0.0000 0.3325 0.3258
Co ×8 at 0.2500 0.2500 0.0000
Volume 177.7 Å³ per formula unit, formation energy -186 kJ/mol

---

Mn4ZrN4
Space group P-1 (No. 2), 18 atoms in the conventional cell
Cell: a = 5.322 Å, b = 5.404 Å, c = 7.875 Å, α = 78.01 °, β = 81.70 °, γ = 69.15 °
Zr ×2 at 0.2154 0.4545 0.8089
Mn ×2 at 0.2982 0.0808 0.2309
Mn ×2 at 0.2518 0.8862 0.9598
Mn ×2 at 0.2469 0.9745 0.5855
Mn ×2 at 0.7344 0.4778 0.5953
N ×2 at 0.9915 0.7208 0.5968
N ×2 at 0.0625 0.2262 0.0334
N ×2 at 0.4768 0.6742 0.7911
N ×2 at 0.5192 0.7737 0.3896
Volume 103.2 Å³ per formula unit, formation energy -500 kJ/mol

---

BaPdDy2O5
Space group P4/mbm (No. 127), 18 atoms in the conventional cell
Cell: a = 6.502 Å, c = 5.833 Å
Ba ×2 at 0.5000 0.5000 0.0000
Dy ×4 at 0.8270 0.6730 0.5000
Pd ×2 at 0.0000 0.5000 0.0000
O ×2 at 0.5000 0.5000 0.5000
O ×8 at 0.1416 0.6416 0.2577
Volume 123.3 Å³ per formula unit, formation energy -2617 kJ/mol

---

Na8SnSb4
Space group Fd-3m (No. 227), 104 atoms in the conventional cell, origin choice 2
Cell: a = 14.686 Å
Na ×16 at 0.7500 0.5000 0.2500
Na ×48 at 0.1250 0.6250 0.8966
Sn ×8 at 0.8750 0.3750 0.3750
Sb ×32 at 0.7362 0.5138 0.0138
Volume 395.9 Å³ per formula unit, formation energy -610 kJ/mol